Relaxed crystal structures (computed, from a machine-learned potential, ±5 kJ/mol per atom)

### RbLuP2O7
Space group P2_1/c (No. 14), 44 atoms in the conventional cell
Cell: a = 7.633 Å, b = 10.757 Å, c = 8.582 Å, β = 105.55 °
Rb ×4 at 0.1869 0.6796 0.0601; neighbours 10 O at 2.90–3.44 Å
Lu ×4 at 0.2334 0.0972 0.2537; neighbours 6 O at 2.15–2.22 Å
P ×4 at 0.5618 0.8615 0.3120; neighbours 4 O at 1.51–1.61 Å
P ×4 at 0.1310 0.0999 0.8184; neighbours 4 O at 1.50–1.61 Å
O ×4 at 0.0098 0.4990 0.2179; neighbours 1 P at 1.52 Å, 1 Lu at 2.21 Å, 2 Rb at 2.90–3.12 Å
O ×4 at 0.9232 0.7714 0.2508; neighbours 1 P at 1.52 Å, 1 Lu at 2.22 Å, 2 Rb at 2.92–3.08 Å
O ×4 at 0.1395 0.0919 0.9946; neighbours 1 P at 1.50 Å, 1 Lu at 2.15 Å, 1 Rb at 3.44 Å
O ×4 at 0.3743 0.5809 0.7677; neighbours 1 P at 1.51 Å, 1 Lu at 2.18 Å, 2 Rb at 3.24–3.38 Å
O ×4 at 0.3328 0.4290 0.3043; neighbours 2 P at 1.61 Å, 1 Rb at 3.41 Å
O ×4 at 0.5501 0.7755 0.7697; neighbours 1 P at 1.51 Å, 1 Lu at 2.20 Å, 1 Rb at 2.91 Å
O ×4 at 0.3299 0.1096 0.5173; neighbours 1 P at 1.51 Å, 1 Lu at 2.19 Å, 1 Rb at 3.35 Å
Volume 169.7 Å³ per formula unit, formation energy -3213 kJ/mol

### AgAu2Cd
Space group I-4m2 (No. 119), 8 atoms in the conventional cell
Cell: a = 4.101 Å, c = 8.200 Å
Cd ×2 at 0.5000 0.0000 0.2500; neighbours 8 Au at 2.90 Å, 4 Ag at 2.90 Å
Ag ×2 at 0.0000 0.0000 0.0000; neighbours 8 Au at 2.90 Å, 4 Cd at 2.90 Å
Au ×2 at 0.0000 0.5000 0.2500; neighbours 4 Au at 2.90 Å, 4 Ag at 2.90 Å, 4 Cd at 2.90 Å
Au ×2 at 0.5000 0.5000 0.0000; neighbours 4 Au at 2.90 Å, 4 Cd at 2.90 Å, 4 Ag at 2.90 Å
Volume 69.0 Å³ per formula unit, formation energy -60 kJ/mol

### BaSrMg6
Space group Pm (No. 6), 8 atoms in the conventional cell
Cell: a = 6.442 Å, b = 4.993 Å, c = 8.431 Å, β = 110.43 °
Ba ×1 at 0.7709 0.5000 0.4297; neighbours 13 Mg at 3.38–4.17 Å, 3 Sr at 4.37–4.80 Å, 2 Ba at 4.99 Å
Sr ×1 at 0.4736 0.5000 0.8225; neighbours 11 Mg at 3.37–4.13 Å, 3 Ba at 4.37–4.80 Å
Mg ×1 at 0.0313 0.5000 0.9487; neighbours 7 Mg at 2.78–3.30 Å, 2 Sr at 3.37 Å, 1 Ba at 4.10 Å
Mg ×1 at 0.2120 0.5000 0.2998; neighbours 7 Mg at 2.78–3.31 Å, 2 Ba at 3.38 Å, 1 Sr at 4.13 Å
Mg ×1 at 0.9777 0.0000 0.7544; neighbours 5 Mg at 2.94–3.42 Å, 2 Ba at 3.60 Å, 2 Sr at 3.94 Å
Mg ×1 at 0.8746 0.0000 0.1177; neighbours 8 Mg at 3.15–3.41 Å, 2 Sr at 3.82 Å, 2 Ba at 3.85 Å
Mg ×1 at 0.2930 0.0000 0.5017; neighbours 5 Mg at 2.96–3.42 Å, 2 Sr at 3.56 Å, 4 Ba at 4.06–4.17 Å
Mg ×1 at 0.3671 0.0000 0.1254; neighbours 8 Mg at 3.15–3.37 Å, 2 Sr at 3.80 Å, 2 Ba at 3.86 Å
Volume 254.1 Å³ per formula unit, formation energy 6 kJ/mol